## Relaxed crystal structure (computed, ±3 kJ/mol per atom)

### MgZn2Sb4O12
Space group Cm (No. 8), 38 atoms in the conventional cell
Cell: a = 8.125 Å, b = 6.510 Å, c = 9.569 Å, β = 99.08 °
Mg ×2 at 0.2193 0.0000 0.1499
Zn ×2 at 0.9109 0.0000 0.9912
Zn ×2 at 0.4908 0.0000 0.5024
Sb ×2 at 0.5633 0.0000 0.1536
Sb ×2 at 0.0211 0.0000 0.6910
Sb ×2 at 0.4724 0.0000 0.8270
Sb ×2 at 0.9886 0.0000 0.3687
O ×2 at 0.7554 0.0000 0.2990
O ×2 at 0.4150 0.0000 0.2967
O ×2 at 0.6151 0.0000 0.6903
O ×4 at 0.4684 0.6917 0.8322
O ×4 at 0.5440 0.2998 0.1419
O ×2 at 0.3597 0.0000 0.9970
O ×4 at 0.4552 0.6902 0.5313
O ×2 at 0.6731 0.0000 0.9840
O ×2 at 0.2558 0.0000 0.6960
Volume 249.9 Å³ per formula unit, formation energy -3060 kJ/mol

## Relaxed crystal structures (±0.05 eV/atom)

Ca2NiCeO6
Space group Fm-3m (No. 225), 40 atoms in the conventional cell
Cell: a = 7.949 Å
Ca ×8 at 0.2500 0.7500 0.7500
Ce ×4 at 0.5000 0.0000 0.5000
Ni ×4 at 0.5000 0.5000 0.5000
O ×24 at 0.2688 0.5000 0.5000
Volume 125.6 Å³ per formula unit, formation energy −2.543 eV/atom

Er3C4
Space group P4/mnc (No. 128), 70 atoms in the conventional cell
Cell: a = 7.954 Å, c = 15.744 Å
Er ×2 at 0.0000 0.0000 0.5000
Er ×4 at 0.0000 0.0000 0.1878
Er ×8 at 0.2002 0.4036 0.5000
Er ×16 at 0.2890 0.1002 0.3532
C ×4 at 0.0000 0.0000 0.9589
C ×4 at 0.0000 0.0000 0.3424
C ×8 at 0.1051 0.6957 0.5000
C ×16 at 0.1940 0.4029 0.3281
C ×8 at 0.1496 0.3504 0.2500
Volume 99.6 Å³ per formula unit, formation energy −0.500 eV/atom